## Relaxed crystal structures (calculated, ±1.2 kcal/mol per atom)

### NbH
Space group Cmme (No. 67), 8 atoms in the conventional cell
Cell: a = 3.615 Å, b = 4.776 Å, c = 4.764 Å
Nb ×4 at 0.0000 0.7500 0.2671
H ×4 at 0.7500 0.0000 0.0000
Volume 20.6 Å³ per formula unit, formation energy -8 kcal/mol

### Cr3Mn3P2
Space group C2 (No. 5), 32 atoms in the conventional cell
Cell: a = 12.842 Å, b = 4.492 Å, c = 9.061 Å, β = 134.86 °
Mn ×4 at 0.6707 0.7389 0.9507
Mn ×4 at 0.5322 0.4872 0.3892
Mn ×4 at 0.3554 0.0117 0.3245
Cr ×4 at 0.1030 0.2361 0.1808
Cr ×4 at 0.5780 0.2659 0.9741
Cr ×4 at 0.2202 0.7622 0.3914
P ×4 at 0.5424 0.9921 0.3371
P ×4 at 0.2942 0.5058 0.2491
Volume 92.6 Å³ per formula unit, formation energy -64 kcal/mol

### Zn2FeTaO6
Space group P2_1/m (No. 11), 20 atoms in the conventional cell
Cell: a = 5.169 Å, b = 7.577 Å, c = 5.266 Å, β = 90.61 °
Ta ×2 at 0.5000 0.0000 0.0000
Zn ×2 at 0.5147 0.7500 0.4777
Zn ×2 at 0.0052 0.7500 0.9500
Fe ×2 at 0.0000 0.0000 0.5000
O ×4 at 0.6678 0.4354 0.3202
O ×4 at 0.1794 0.5650 0.1735
O ×2 at 0.3757 0.2500 0.9332
O ×2 at 0.8853 0.7500 0.5759
Volume 103.1 Å³ per formula unit, formation energy -500 kcal/mol

### PrAu2Sn
Space group Fm-3m (No. 225), 16 atoms in the conventional cell
Cell: a = 7.043 Å
Pr ×4 at 0.5000 0.5000 0.5000
Sn ×4 at 0.5000 0.0000 0.5000
Au ×8 at 0.7500 0.2500 0.2500
Volume 87.3 Å³ per formula unit, formation energy -64 kcal/mol

### Nd8AlSi3N3O15
Space group P1 (No. 1), 60 atoms in the conventional cell
Cell: a = 8.599 Å, b = 10.685 Å, c = 10.782 Å, α = 64.28 °, β = 85.75 °, γ = 86.02 °
Nd ×1 at 0.6938 0.0607 0.0688
Nd ×1 at 0.8754 0.6553 0.0336
Nd ×1 at 0.4464 0.3668 0.1510
Nd ×1 at 0.8704 0.0186 0.4105
Nd ×1 at 0.0706 0.7803 0.3050
Nd ×1 at 0.5705 0.5646 0.3386
Nd ×1 at 0.0776 0.3977 0.4019
Nd ×1 at 0.5515 0.1947 0.5731
Nd ×1 at 0.3503 0.0036 0.3165
Nd ×1 at 0.0397 0.6464 0.6497
Nd ×1 at 0.4320 0.4344 0.7445
Nd ×1 at 0.9014 0.2645 0.7520
Nd ×1 at 0.1760 0.9829 0.6613
Nd ×1 at 0.5655 0.7923 0.6778
Nd ×1 at 0.0450 0.3458 0.0184
Nd ×1 at 0.4295 0.8845 0.9522
Al ×1 at 0.1131 0.0488 0.0284
Al ×1 at 0.7870 0.3538 0.2483
Si ×1 at 0.2208 0.6036 0.1309
Si ×1 at 0.2560 0.2003 0.7555
Si ×1 at 0.7079 0.7840 0.4046
Si ×1 at 0.2618 0.6099 0.8745
Si ×1 at 0.7223 0.4428 0.8985
Si ×1 at 0.8033 0.9715 0.7665
N ×1 at 0.7472 0.4446 0.0517
N ×1 at 0.8294 0.9010 0.2704
N ×1 at 0.1998 0.0367 0.8751
N ×1 at 0.3081 0.6795 0.7034
N ×1 at 0.3362 0.6645 0.9849
N ×1 at 0.6941 0.8241 0.8805
O ×1 at 0.9133 0.2237 0.2255
O ×1 at 0.6517 0.3058 0.8912
O ×1 at 0.6905 0.8269 0.0211
O ×1 at 0.0844 0.7173 0.1308
O ×1 at 0.1242 0.4653 0.1535
O ×1 at 0.3186 0.5353 0.2710
O ×1 at 0.5157 0.1603 0.1713
O ×1 at 0.5955 0.3323 0.3301
O ×1 at 0.4610 0.9287 0.1519
O ×1 at 0.3840 0.7935 0.2196
O ×1 at 0.8263 0.5123 0.2617
O ×1 at 0.3471 0.1189 0.4649
O ×1 at 0.8117 0.7601 0.5471
O ×1 at 0.8800 0.2431 0.4362
O ×1 at 0.2610 0.2198 0.3430
O ×1 at 0.8227 0.2993 0.5348
O ×1 at 0.0696 0.5669 0.4850
O ×1 at 0.5170 0.4234 0.5494
O ×1 at 0.1079 0.9002 0.4633
O ×1 at 0.1374 0.2213 0.6230
O ×1 at 0.5651 0.8886 0.4367
O ×1 at 0.3042 0.4371 0.9474
O ×1 at 0.7287 0.9959 0.6165
O ×1 at 0.7090 0.0958 0.8045
O ×1 at 0.4176 0.9621 0.7123
O ×1 at 0.6059 0.5637 0.8004
O ×1 at 0.8928 0.4536 0.8123
O ×1 at 0.9378 0.1515 0.9843
O ×1 at 0.1710 0.3235 0.7997
O ×1 at 0.0656 0.6158 0.8836
Volume 444.6 Å³ per formula unit, formation energy -1881 kcal/mol

### CaEr2S4
Space group Pnma (No. 62), 28 atoms in the conventional cell
Cell: a = 12.859 Å, b = 3.860 Å, c = 12.963 Å
Ca ×4 at 0.8687 0.7500 0.4178
Er ×4 at 0.6078 0.7500 0.5846
Er ×4 at 0.6448 0.7500 0.2039
S ×4 at 0.7186 0.7500 0.7633
S ×4 at 0.7572 0.7500 0.0271
S ×4 at 0.9710 0.7500 0.6187
S ×4 at 0.5336 0.7500 0.3831
Volume 160.8 Å³ per formula unit, formation energy -392 kcal/mol

### LuSF
Space group R-3m (No. 166), 18 atoms in the conventional cell
Cell: a = 3.897 Å, c = 24.786 Å
Lu ×3 at 0.6667 0.3333 0.3333
Lu ×3 at 0.3333 0.6667 0.1667
S ×6 at 0.3333 0.6667 0.0580
F ×6 at 0.0000 0.0000 0.1813
Volume 54.4 Å³ per formula unit, formation energy -225 kcal/mol

### NdH3
Space group P-3c1 (No. 165), 24 atoms in the conventional cell
Cell: a = 6.579 Å, c = 6.801 Å
Nd ×6 at 0.6641 0.0000 0.2500
H ×12 at 0.6767 0.6534 0.0937
H ×4 at 0.3333 0.6667 0.1854
H ×2 at 0.0000 0.0000 0.2500
Volume 42.5 Å³ per formula unit, formation energy -58 kcal/mol

---

## Relaxed crystal structures (±0.05 eV per atom)

Sr14MnSb11
Space group I4_1/acd (No. 142), 208 atoms in the conventional cell, origin choice 2
Cell: a = 17.419 Å, c = 23.088 Å
Sr ×32 at 0.6563 0.5691 0.4066; neighbours 6 Sb at 3.30–3.94 Å, 9 Sr at 3.76–4.65 Å, 1 Mn at 4.23 Å
Sr ×32 at 0.0444 0.5726 0.8277; neighbours 6 Sb at 3.33–3.39 Å, 9 Sr at 3.76–4.65 Å
Sr ×16 at 0.6430 0.5000 0.2500; neighbours 6 Sb at 3.27–3.55 Å, 8 Sr at 3.82–4.09 Å
Sr ×32 at 0.0216 0.6246 0.4974; neighbours 6 Sb at 3.29–3.86 Å, 1 Mn at 3.69 Å, 9 Sr at 3.93–4.64 Å
Mn ×8 at 0.0000 0.2500 0.8750; neighbours 4 Sb at 2.81 Å, 8 Sr at 3.69–4.23 Å
Sb ×32 at 0.8692 0.4755 0.0467; neighbours 8 Sr at 3.27–3.94 Å
Sb ×32 at 0.4969 0.3874 0.6885; neighbours 1 Mn at 2.81 Å, 7 Sr at 3.29–3.86 Å
Sb ×16 at 0.6321 0.8821 0.6250; neighbours 1 Sb at 3.26 Å, 8 Sr at 3.36–3.55 Å
Sb ×8 at 0.5000 0.2500 0.8750; neighbours 2 Sb at 3.26 Å, 8 Sr at 3.37–3.59 Å
Volume 875.7 Å³ per formula unit, formation energy -30.87 eV per formula unit
Same arrangement of atoms: Sr14MnBi11

---

Ag2MgPrO6
Space group Pc (No. 7), 20 atoms in the conventional cell
Cell: a = 5.349 Å, b = 5.436 Å, c = 9.824 Å, β = 115.10 °
Pr ×2 at 0.9531 0.1883 0.9635; neighbours 7 O at 2.14–3.00 Å
Mg ×2 at 0.5514 0.6977 0.0462; neighbours 6 O at 2.02–2.31 Å
Ag ×2 at 0.2500 0.7501 0.2489; neighbours 6 O at 1.99–2.76 Å
Ag ×2 at 0.7436 0.7393 0.7486; neighbours 4 O at 1.98–2.02 Å
O ×2 at 0.2431 0.5733 0.4285; neighbours 1 Ag at 2.02 Å, 1 Mg at 2.15 Å, 1 Pr at 2.16 Å
O ×2 at 0.8483 0.4311 0.1023; neighbours 2 Ag at 1.98–2.66 Å, 1 Mg at 2.05 Å, 1 Pr at 2.14 Å
O ×2 at 0.5961 0.4126 0.7655; neighbours 2 Ag at 1.98–1.99 Å, 1 Mg at 2.15 Å, 1 Pr at 2.40 Å
O ×2 at 0.6416 0.8986 0.9003; neighbours 2 Ag at 1.99–2.76 Å, 1 Mg at 2.02 Å, 1 Pr at 2.18 Å
O ×2 at 0.8987 0.9350 0.2205; neighbours 2 Ag at 2.02–2.04 Å, 1 Mg at 2.31 Å, 2 Pr at 2.38–3.00 Å
O ×2 at 0.2744 0.0782 0.5756; neighbours 1 Ag at 1.99 Å, 1 Mg at 2.03 Å, 1 Pr at 2.16 Å
Volume 129.3 Å³ per formula unit, formation energy -14.65 eV per formula unit

---

Li4ZnP2S8
Space group Pc (No. 7), 120 atoms in the conventional cell
Cell: a = 9.859 Å, b = 25.258 Å, c = 9.939 Å, β = 104.60 °
Li ×2 at 0.1317 0.7010 0.8845; neighbours 4 S at 2.37–2.48 Å
Li ×2 at 0.6150 0.7007 0.3702; neighbours 4 S at 2.38–2.41 Å
Li ×2 at 0.1173 0.9476 0.8678; neighbours 4 S at 2.36–2.42 Å
Li ×2 at 0.6276 0.9546 0.3886; neighbours 4 S at 2.37–2.43 Å
Li ×2 at 0.1277 0.2040 0.8866; neighbours 4 S at 2.36–2.41 Å
Li ×2 at 0.6180 0.1980 0.3697; neighbours 4 S at 2.36–2.44 Å
Li ×2 at 0.6064 0.4539 0.3763; neighbours 4 S at 2.37–2.41 Å
Li ×2 at 0.8871 0.8009 0.6321; neighbours 4 S at 2.38–2.49 Å
Li ×2 at 0.3817 0.0524 0.1306; neighbours 4 S at 2.38–2.47 Å
Li ×2 at 0.8855 0.2986 0.6220; neighbours 4 S at 2.37–2.44 Å
Li ×2 at 0.3762 0.5502 0.1236; neighbours 4 S at 2.39–2.43 Å
Li ×2 at 0.8731 0.5481 0.6283; neighbours 4 S at 2.37–2.43 Å
Li ×2 at 0.7635 0.6621 0.7620; neighbours 4 S at 2.41–2.54 Å
Li ×2 at 0.2660 0.9156 0.2658; neighbours 4 S at 2.42–2.51 Å
Li ×2 at 0.7644 0.1652 0.7666; neighbours 4 S at 2.41–2.51 Å
Li ×2 at 0.7551 0.4119 0.7613; neighbours 4 S at 2.38–2.54 Å
Zn ×2 at 0.1267 0.4510 0.8831; neighbours 4 S at 2.33–2.39 Å
Zn ×2 at 0.3735 0.7961 0.1136; neighbours 4 S at 2.33 Å
Zn ×2 at 0.8749 0.0464 0.6133; neighbours 4 S at 2.34 Å
Zn ×2 at 0.3747 0.2980 0.1199; neighbours 4 S at 2.32–2.37 Å
P ×2 at 0.5066 0.8274 0.4950; neighbours 4 S at 2.00–2.09 Å
P ×2 at 0.9970 0.8298 0.0056; neighbours 4 S at 2.00–2.08 Å
P ×2 at 0.4967 0.0799 0.5070; neighbours 4 S at 2.00–2.09 Å
P ×2 at 0.0069 0.0773 0.9924; neighbours 4 S at 2.00–2.09 Å
P ×2 at 0.5046 0.3275 0.4903; neighbours 4 S at 2.03–2.05 Å
P ×2 at 0.0022 0.3305 0.0040; neighbours 4 S at 2.04 Å
P ×2 at 0.4911 0.5788 0.5018; neighbours 4 S at 1.99–2.09 Å
P ×2 at 0.9998 0.5785 0.0046; neighbours 4 S at 2.00–2.08 Å
S ×2 at 0.1612 0.7963 0.9437; neighbours 1 P at 2.05 Å, 1 Zn at 2.33 Å, 1 Li at 2.48 Å
S ×2 at 0.6694 0.7893 0.4460; neighbours 1 P at 2.03 Å, 3 Li at 2.38–2.49 Å
S ×2 at 0.1680 0.0383 0.9430; neighbours 1 P at 2.03 Å, 3 Li at 2.42–2.50 Å
S ×2 at 0.6620 0.0481 0.4433; neighbours 1 P at 2.05 Å, 1 Zn at 2.34 Å, 1 Li at 2.43 Å
S ×2 at 0.1653 0.2965 0.9432; neighbours 1 P at 2.04 Å, 1 Zn at 2.35 Å, 1 Li at 2.41 Å
S ×2 at 0.6675 0.2899 0.4405; neighbours 1 P at 2.03 Å, 3 Li at 2.44–2.52 Å
S ×2 at 0.1610 0.5413 0.9480; neighbours 1 P at 2.04 Å, 1 Zn at 2.37 Å, 1 Li at 2.39 Å
S ×2 at 0.6570 0.5447 0.4458; neighbours 1 P at 2.04 Å, 3 Li at 2.41–2.53 Å
S ×2 at 0.4414 0.7071 0.1513; neighbours 1 P at 2.05 Å, 1 Zn at 2.35 Å, 1 Li at 2.41 Å
S ×2 at 0.9521 0.7059 0.6679; neighbours 1 P at 2.04 Å, 3 Li at 2.42–2.54 Å
S ×2 at 0.4515 0.9584 0.1705; neighbours 1 P at 2.04 Å, 3 Li at 2.41–2.51 Å
S ×2 at 0.9398 0.9572 0.6511; neighbours 1 P at 2.05 Å, 1 Zn at 2.35 Å, 1 Li at 2.42 Å
S ×2 at 0.4404 0.2079 0.1531; neighbours 1 P at 2.05 Å, 1 Zn at 2.37 Å, 1 Li at 2.42 Å
S ×2 at 0.9503 0.2071 0.6702; neighbours 1 P at 2.03 Å, 3 Li at 2.41–2.51 Å
S ×2 at 0.4347 0.4567 0.1586; neighbours 1 P at 1.99 Å, 2 Li at 2.39–2.43 Å
S ×2 at 0.9453 0.4576 0.6723; neighbours 1 P at 2.08 Å, 1 Zn at 2.39 Å, 2 Li at 2.40–2.54 Å
S ×2 at 0.3324 0.8246 0.3240; neighbours 1 P at 2.09 Å, 1 Zn at 2.34 Å, 2 Li at 2.37–2.42 Å
S ×2 at 0.8344 0.8329 0.8383; neighbours 1 P at 2.00 Å, 2 Li at 2.36 Å
S ×2 at 0.3340 0.0836 0.3399; neighbours 1 P at 2.00 Å, 2 Li at 2.36–2.38 Å
S ×2 at 0.8316 0.0744 0.8230; neighbours 1 P at 2.09 Å, 1 Zn at 2.34 Å, 2 Li at 2.38–2.41 Å
S ×2 at 0.3336 0.3319 0.3235; neighbours 1 P at 2.05 Å, 1 Zn at 2.32 Å, 1 Li at 2.37 Å
S ×2 at 0.8352 0.3249 0.8343; neighbours 1 P at 2.04 Å, 3 Li at 2.38 Å
S ×2 at 0.3250 0.5844 0.3301; neighbours 1 P at 2.05 Å, 1 Zn at 2.33 Å, 1 Li at 2.40 Å
S ×2 at 0.8260 0.5730 0.8415; neighbours 1 P at 2.05 Å, 3 Li at 2.37–2.41 Å
S ×2 at 0.5571 0.6558 0.5592; neighbours 1 P at 2.09 Å, 1 Zn at 2.35 Å, 2 Li at 2.38–2.48 Å
S ×2 at 0.0657 0.6519 0.0625; neighbours 1 P at 2.00 Å, 2 Li at 2.37–2.38 Å
S ×2 at 0.5621 0.9013 0.5583; neighbours 1 P at 2.00 Å, 2 Li at 2.37 Å
S ×2 at 0.0617 0.9068 0.0652; neighbours 1 P at 2.08 Å, 1 Zn at 2.34 Å, 2 Li at 2.40–2.46 Å
S ×2 at 0.5605 0.1569 0.5672; neighbours 1 P at 2.09 Å, 1 Zn at 2.33 Å, 2 Li at 2.41–2.45 Å
S ×2 at 0.0644 0.1510 0.0567; neighbours 1 P at 2.00 Å, 2 Li at 2.36–2.40 Å
S ×2 at 0.5606 0.4024 0.5587; neighbours 1 P at 2.04 Å, 3 Li at 2.37–2.42 Å
S ×2 at 0.0583 0.4067 0.0628; neighbours 1 P at 2.05 Å, 1 Zn at 2.35 Å, 1 Li at 2.38 Å
Volume 299.4 Å³ per formula unit, formation energy -14.40 eV per formula unit

---

Li2V4Si4O13
Space group P-1 (No. 2), 46 atoms in the conventional cell
Cell: a = 6.816 Å, b = 7.859 Å, c = 10.027 Å, α = 69.12 °, β = 80.39 °, γ = 77.55 °
Li ×2 at 0.7793 0.5070 0.8783; neighbours 5 O at 2.01–2.27 Å
Li ×2 at 0.2773 0.9354 0.5656; neighbours 5 O at 1.80–2.40 Å
V ×2 at 0.0863 0.1854 0.9893; neighbours 6 O at 2.10–2.26 Å
V ×2 at 0.5766 0.1902 0.9858; neighbours 6 O at 2.09–2.22 Å
V ×2 at 0.5827 0.5383 0.6223; neighbours 6 O at 2.12–2.16 Å
V ×2 at 0.0871 0.5392 0.6202; neighbours 6 O at 2.13–2.28 Å
Si ×2 at 0.2723 0.5778 0.8294; neighbours 4 O at 1.62–1.65 Å
Si ×2 at 0.7309 0.8520 0.7156; neighbours 4 O at 1.59–1.64 Å
Si ×2 at 0.3789 0.1483 0.7083; neighbours 4 O at 1.60–1.65 Å
Si ×2 at 0.9370 0.1531 0.7066; neighbours 4 O at 1.60–1.62 Å
O ×2 at 0.8746 0.1107 0.8764; neighbours 1 Si at 1.61 Å, 3 V at 2.22–2.26 Å
O ×2 at 0.2133 0.7020 0.9335; neighbours 1 Si at 1.62 Å, 1 Li at 2.01 Å, 2 V at 2.18–2.20 Å
O ×2 at 0.5030 0.4606 0.8473; neighbours 1 Si at 1.64 Å, 1 Li at 2.09 Å, 2 V at 2.09–2.12 Å
O ×2 at 0.0959 0.4550 0.8459; neighbours 1 Si at 1.65 Å, 1 Li at 2.10 Å, 2 V at 2.10–2.13 Å
O ×2 at 0.7107 0.7696 0.8874; neighbours 1 Si at 1.60 Å, 1 Li at 2.05 Å, 2 V at 2.16–2.18 Å
O ×2 at 0.3842 0.0985 0.8782; neighbours 1 Si at 1.61 Å, 3 V at 2.18–2.24 Å
O ×2 at 0.8720 0.3655 0.6098; neighbours 1 Si at 1.61 Å, 3 V at 2.14–2.24 Å
O ×2 at 0.3947 0.3580 0.6089; neighbours 1 Si at 1.61 Å, 3 V at 2.15–2.28 Å
O ×2 at 0.2859 0.6911 0.6558; neighbours 1 Si at 1.65 Å, 1 Li at 1.80 Å, 2 V at 2.13–2.16 Å
O ×2 at 0.7922 0.6936 0.6450; neighbours 1 Si at 1.59 Å, 2 V at 2.14–2.15 Å, 1 Li at 2.27 Å
O ×2 at 0.1769 0.1024 0.6764; neighbours 2 Si at 1.60 Å, 1 Li at 1.96 Å
O ×2 at 0.5279 0.9908 0.6479; neighbours 2 Si at 1.64 Å, 2 Li at 2.20–2.28 Å
O ×2 at 0.8807 0.0041 0.6473; neighbours 2 Si at 1.62 Å, 1 Li at 2.40 Å
Volume 243.8 Å³ per formula unit, formation energy -62.72 eV per formula unit